## Crystal structures (calculated, ±0.05 eV/atom)

MoGe2
Space group Pnma (No. 62), 12 atoms in the conventional cell
Cell: a = 6.337 Å, b = 3.442 Å, c = 8.556 Å
Ge ×4 at 0.4385 0.7500 0.3674; neighbours 5 Mo at 2.64–2.86 Å, 2 Ge at 2.70 Å
Ge ×4 at 0.1354 0.2500 0.4591; neighbours 4 Ge at 2.53–2.70 Å, 4 Mo at 2.57–2.68 Å
Mo ×4 at 0.7493 0.7500 0.8285; neighbours 9 Ge at 2.57–2.86 Å, 4 Mo at 3.44 Å
Volume 46.7 Å³ per formula unit, formation energy -0.206 eV/atom

---

Mo3Ge
Space group Pm-3n (No. 223), 8 atoms in the conventional cell
Cell: a = 4.922 Å
Ge ×2 at 0.5000 0.5000 0.5000; neighbours 12 Mo at 2.75 Å
Mo ×6 at 0.7500 0.5000 0.0000; neighbours 10 Mo at 2.46–3.01 Å, 4 Ge at 2.75 Å
Volume 59.6 Å³ per formula unit, formation energy -0.185 eV/atom
Same arrangement of atoms: Cr3Os, Ta3Au, V3Ni, Nb3Pb